Relaxed crystal structures (computed, ±1.2 kcal/mol per atom)

### LaGa6
Space group P4/nbm (No. 125), 14 atoms in the conventional cell, origin choice 2
Cell: a = 6.021 Å, c = 7.667 Å
La ×2 at 0.7500 0.2500 0.0000
Ga ×4 at 0.2500 0.2500 0.1624
Ga ×8 at 0.9450 0.4450 0.3501
Volume 139.0 Å³ per formula unit, formation energy -69 kcal/mol
Same arrangement of atoms: NdGa6, CeGa6, SmGa6, PrGa6

### TiCo2
Space group P6_3/mmc (No. 194), 24 atoms in the conventional cell
Cell: a = 4.717 Å, c = 15.367 Å
Ti ×4 at 0.0000 0.0000 0.9084
Ti ×4 at 0.6667 0.3333 0.1555
Co ×4 at 0.6667 0.3333 0.8739
Co ×6 at 0.5000 0.0000 0.0000
Co ×6 at 0.8370 0.6739 0.7500
Volume 37.0 Å³ per formula unit, formation energy -20 kcal/mol
Same arrangement of atoms: ZrMn2, ScFe2, HfFe2, MgNi2

### Li8MnO5F
Space group P1 (No. 1), 15 atoms in the conventional cell
Cell: a = 5.247 Å, b = 5.258 Å, c = 5.737 Å, α = 90.74 °, β = 115.66 °, γ = 114.39 °
Li ×1 at 0.2477 0.4766 0.3624
Li ×1 at 0.1249 0.2294 0.6512
Li ×1 at 0.4054 0.8901 0.6448
Li ×1 at 0.7171 0.3629 0.0120
Li ×1 at 0.3035 0.6644 0.9675
Li ×1 at 0.5818 0.0961 0.3478
Li ×1 at 0.8971 0.7922 0.3686
Li ×1 at 0.7534 0.5167 0.6506
Mn ×1 at 0.9559 0.9667 0.9781
O ×1 at 0.4964 0.5830 0.7610
O ×1 at 0.8747 0.1102 0.2385
O ×1 at 0.1650 0.7768 0.2319
O ×1 at 0.8213 0.2098 0.7566
O ×1 at 0.1133 0.8866 0.7535
F ×1 at 0.5422 0.4387 0.2755
Volume 126.3 Å³ per formula unit, formation energy -770 kcal/mol